Crystal structure (computed, ±0.7 kcal/mol per atom)

### NaAlTiP2SO12
Space group Cc (No. 9), 72 atoms in the conventional cell
Cell: a = 14.523 Å, b = 8.360 Å, c = 8.652 Å, β = 124.26 °
Na ×4 at 0.7462 0.7641 0.5042
Ti ×4 at 0.6084 0.7495 0.0663
Al ×4 at 0.8974 0.7613 0.9342
P ×4 at 0.9952 0.9601 0.7436
P ×4 at 0.6445 0.8867 0.7459
S ×4 at 0.8585 0.4007 0.7497
O ×4 at 0.0647 0.0682 0.9182
O ×4 at 0.9566 0.3372 0.9224
O ×4 at 0.1465 0.3600 0.9251
O ×4 at 0.4256 0.4398 0.0705
O ×4 at 0.5384 0.1769 0.0764
O ×4 at 0.3563 0.1369 0.0843
O ×4 at 0.5806 0.6427 0.2372
O ×4 at 0.6524 0.9306 0.2347
O ×4 at 0.7638 0.6741 0.2426
O ×4 at 0.9182 0.8544 0.7637
O ×4 at 0.8521 0.5731 0.7624
O ×4 at 0.7447 0.8060 0.7687
Volume 217.1 Å³ per formula unit, formation energy -1087 kcal/mol